# Crystal structures of HoCrO4 (computed, ±7 meV/atom)

A) I4_1/a, 69.4 Å³ per formula unit, energy above the lowest 0 meV/atom; a = 4.982 Å, c = 11.189 Å; origin choice 2
   Ho (0.500, 0.250, 0.875): 8 O at 2.32–2.38 Å
   Cr (0.000, 0.750, 0.875): 4 O at 1.71 Å
   O (0.759, 0.106, 0.453): 1 Cr at 1.71 Å, 2 Ho at 2.32–2.38 Å
B) I4_122, 78.3 Å³ per formula unit, energy above the lowest 0 meV/atom; a = 7.094 Å, c = 6.221 Å
   Ho (0.500, 0.500, 0.000): 8 O at 2.29–2.40 Å
   Cr (0.500, 0.000, 0.750): 4 O at 1.70 Å
   O (0.502, 0.684, 0.324): 1 Cr at 1.70 Å, 2 Ho at 2.29–2.40 Å

* * *

# Crystal structures of HoCu5 (±0.9 kcal/mol)

1) P6/mmm, 87.9 Å³ per formula unit, energy above the lowest 0.8 kcal/mol; a = 4.994 Å, c = 4.072 Å
   Ho (0.000, 0.000, 0.000): 18 Cu at 2.88–3.22 Å, 2 Ho at 4.07 Å
   Cu (0.333, 0.667, 0.000): 9 Cu at 2.49–2.88 Å, 3 Ho at 2.88 Å
   Cu (0.500, 0.000, 0.500): 8 Cu at 2.49 Å, 4 Ho at 3.22 Å

2) F-43m, 85.3 Å³ per formula unit, energy above the lowest 0.0 kcal/mol; a = 6.988 Å
   Ho (0.250, 0.750, 0.250): 16 Cu at 2.90–3.03 Å
   Cu (0.874, 0.874, 0.126): 9 Cu at 2.45–2.89 Å, 3 Ho at 2.90 Å
   Cu (0.000, 0.500, 0.000): 12 Cu at 2.89 Å, 4 Ho at 3.03 Å